Polymorphs of Li3CrSi2O7 (computed, ±8 kJ/mol)

A) P6_3, 131.4 Å³ per formula unit, energy above the lowest 0.0 kJ/mol
   Li: 3 to 6 O at 1.84–2.26 Å
   Cr: 6 O at 1.97–2.10 Å
   Si: 4 O at 1.61–1.66 Å
   O: 1 to 2 Si at 1.61–1.66 Å, 1 to 2 Li at 1.84–2.26 Å, 0 to 1 Cr at 1.97–2.10 Å

B) Pnma, 131.3 Å³ per formula unit, energy above the lowest 20.6 kJ/mol
   Li: 3 to 5 O at 1.92–2.19 Å
   Cr: 6 O at 1.92–2.06 Å
   Si: 4 O at 1.60–1.66 Å
   O: 1 to 2 Si at 1.60–1.66 Å, 0 to 1 Cr at 1.92–2.06 Å, 1 to 2 Li at 1.92–2.19 Å


Polymorphs of Li3CrSi6O15 (±7 meV/atom)

1) P6/mcc, 302.2 Å³ per formula unit, relative energy 23 meV/atom; a = 9.854 Å, c = 14.374 Å
   Li: 0 to 4 O at 1.92–2.07 Å
   Cr: 6 O at 1.96 Å
   Si: 4 O at 1.57–1.65 Å
   O: 1 to 2 Si at 1.57–1.65 Å, 0 to 1 Li at 1.92–2.07 Å, 0 to 1 Cr at 1.96 Å
2) Pnma, 278.1 Å³ per formula unit, relative energy 12 meV/atom; a = 14.696 Å, b = 7.800 Å, c = 9.703 Å
   Li: 5 to 6 O at 1.95–2.44 Å
   Cr: 6 O at 1.93–2.03 Å
   Si: 4 O at 1.56–1.67 Å
   O: 1 to 2 Si at 1.56–1.67 Å, 0 to 1 Cr at 1.93–2.03 Å, 0 to 2 Li at 1.95–2.44 Å
3) P2_1/c, 294.1 Å³ per formula unit, relative energy 0 meV/atom; a = 10.841 Å, b = 9.831 Å, c = 14.309 Å, β = 129.5 °
   Li: 4 to 5 O at 1.88–2.48 Å
   Cr: 6 O at 1.95–1.99 Å
   Si: 4 O at 1.57–1.65 Å
   O: 1 to 2 Si at 1.57–1.65 Å, 0 to 2 Li at 1.88–2.48 Å, 0 to 1 Cr at 1.95–1.99 Å